## Relaxed crystal structures (computed, ±5 kJ/mol per atom)

### K2H5F7
Space group P2_1/c (No. 14), 56 atoms in the conventional cell
Cell: a = 9.913 Å, b = 8.230 Å, c = 8.223 Å, β = 101.77 °
K ×4 at 0.0388 0.7676 0.6353
K ×4 at 0.5003 0.7487 0.9998
H ×4 at 0.2142 0.9772 0.3804
H ×4 at 0.2110 0.9810 0.9745
H ×4 at 0.6499 0.9975 0.7895
H ×4 at 0.3411 0.5304 0.2115
H ×4 at 0.2281 0.2993 0.1823
F ×4 at 0.3329 0.6524 0.2091
F ×4 at 0.6502 0.9979 0.6491
F ×4 at 0.3511 0.4976 0.5762
F ×4 at 0.1196 0.5430 0.4150
F ×4 at 0.1214 0.5474 0.8936
F ×4 at 0.1366 0.2471 0.1576
F ×4 at 0.3548 0.3711 0.2155
Volume 164.2 Å³ per formula unit, formation energy -2907 kJ/mol

### MgSi2
Space group P2/m (No. 10), 12 atoms in the conventional cell
Cell: a = 7.136 Å, b = 3.720 Å, c = 9.638 Å, β = 106.10 °
Mg ×2 at 0.4209 0.0000 0.6279
Mg ×2 at 0.2476 0.5000 0.1445
Si ×2 at 0.2014 0.0000 0.3533
Si ×2 at 0.9822 0.5000 0.6193
Si ×2 at 0.3294 0.0000 0.9415
Si ×2 at 0.7043 0.5000 0.2124
Volume 61.4 Å³ per formula unit, formation energy 38 kJ/mol

### Si2SbO6
Space group Pbca (No. 61), 72 atoms in the conventional cell
Cell: a = 5.077 Å, b = 19.215 Å, c = 9.668 Å
Si ×8 at 0.0531 0.2342 0.6631
Si ×8 at 0.2283 0.5166 0.8373
Sb ×8 at 0.9066 0.1243 0.0073
O ×8 at 0.3895 0.6920 0.5213
O ×8 at 0.7904 0.9418 0.0206
O ×8 at 0.2319 0.0664 0.3618
O ×8 at 0.4388 0.9608 0.2181
O ×8 at 0.4238 0.8171 0.6390
O ×8 at 0.7364 0.7116 0.7185
Volume 117.9 Å³ per formula unit, formation energy -2090 kJ/mol

### LaNi2Cu3
Space group P6/mmm (No. 191), 6 atoms in the conventional cell
Cell: a = 5.038 Å, c = 4.077 Å
La ×1 at 0.0000 0.0000 0.0000
Cu ×3 at 0.5000 0.0000 0.5000
Ni ×2 at 0.3333 0.6667 0.0000
Volume 89.6 Å³ per formula unit, formation energy -117 kJ/mol
Same arrangement of atoms: PrCo3Ni2


## Relaxed crystal structure (±0.05 eV/atom)

Mg14CBi
Space group Cm (No. 8), 32 atoms in the conventional cell
Cell: a = 11.025 Å, b = 6.324 Å, c = 10.495 Å, β = 99.95 °
Mg ×4 at 0.8097 0.2502 0.8803; neighbours 1 C at 2.19 Å, 10 Mg at 3.07–3.22 Å
Mg ×4 at 0.8993 0.2484 0.3865; neighbours 10 Mg at 3.12–3.29 Å, 2 Bi at 3.17–3.19 Å
Mg ×2 at 0.5641 0.5000 0.8818; neighbours 1 C at 2.19 Å, 10 Mg at 3.08–3.23 Å
Mg ×2 at 0.6486 0.0000 0.3807; neighbours 10 Mg at 3.16–3.26 Å, 2 Bi at 3.16 Å
Mg ×4 at 0.6059 0.7503 0.6410; neighbours 1 C at 2.21 Å, 10 Mg at 3.07–3.26 Å, 1 Bi at 3.28 Å
Mg ×4 at 0.5223 0.7575 0.1224; neighbours 10 Mg at 3.07–3.29 Å, 1 Bi at 3.24 Å
Mg ×2 at 0.8558 0.5000 0.6425; neighbours 1 C at 2.22 Å, 10 Mg at 3.07–3.23 Å, 1 Bi at 3.28 Å
Mg ×2 at 0.7757 0.5000 0.1360; neighbours 1 Bi at 3.11 Å, 11 Mg at 3.15–3.23 Å
Mg ×2 at 0.8545 0.0000 0.6305; neighbours 12 Mg at 3.12–3.19 Å
Mg ×2 at 0.7703 0.0000 0.1282; neighbours 11 Mg at 3.13–3.24 Å
Bi ×2 at 0.6474 0.5000 0.3782; neighbours 12 Mg at 3.11–3.28 Å
C ×2 at 0.7084 0.5000 0.7615; neighbours 6 Mg at 2.19–2.22 Å
Volume 360.4 Å³ per formula unit, formation energy 0.059 eV/atom